Crystal structure (computed, machine-learned potential, ±0.03 eV/atom)

### LiSc2Al2C2O2
Space group R3m (No. 160), 27 atoms in the conventional cell
Cell: a = 3.349 Å, c = 32.211 Å
Li ×3 at 0.0000 0.0000 0.2590
Sc ×3 at 0.3333 0.6667 0.5344
Sc ×3 at 0.6667 0.3333 0.3844
Al ×3 at 0.0000 0.0000 0.4722
Al ×3 at 0.3333 0.6667 0.2999
C ×3 at 0.6667 0.3333 0.2809
C ×3 at 0.6667 0.3333 0.4959
O ×3 at 0.3333 0.6667 0.3575
O ×3 at 0.0000 0.0000 0.4166
Volume 104.3 Å³ per formula unit, formation energy -1.563 eV/atom